## Polymorphs of MgBiTaO5 (calculated, ±1.2 kcal/mol)

A) P2_1/c, 119.2 Å³ per formula unit, energy above the lowest 13.8 kcal/mol; a = 5.313 Å, b = 11.850 Å, c = 8.209 Å, β = 112.7 °
   Mg (0.451, 0.921, 0.830): 6 O at 2.01–2.17 Å
   Ta (0.815, 0.643, 0.030): 4 O at 1.81–1.88 Å
   Bi (0.940, 0.093, 0.832): 6 O at 2.11–2.82 Å
   O (0.223, 0.063, 0.675): 1 Ta at 1.87 Å, 1 Mg at 2.17 Å, 1 Bi at 2.36 Å
   O (0.698, 0.940, 0.683): 1 Ta at 1.88 Å, 1 Mg at 2.11 Å, 1 Bi at 2.28 Å
   O (0.828, 0.176, 0.352): 1 Ta at 1.81 Å, 1 Mg at 2.01 Å, 1 Bi at 2.82 Å
   O (0.238, 0.524, 0.484): 2 Mg at 2.10–2.15 Å, 2 Bi at 2.11–2.22 Å
   O (0.328, 0.287, 0.520): 1 Ta at 1.85 Å, 1 Mg at 2.07 Å, 1 Bi at 2.49 Å

B) Pbca, 101.0 Å³ per formula unit, energy above the lowest 0.0 kcal/mol; a = 5.283 Å, b = 15.554 Å, c = 9.835 Å
   Mg (0.986, 0.417, 0.348): 6 O at 2.02–2.21 Å
   Ta (0.572, 0.563, 0.383): 6 O at 1.87–2.16 Å
   Bi (0.430, 0.250, 0.864): 6 O at 2.12–2.82 Å
   O (0.450, 0.672, 0.306): 1 Ta at 1.97 Å, 2 Bi at 2.15–2.41 Å
   O (0.673, 0.053, 0.973): 2 Ta at 1.93–2.08 Å, 1 Mg at 2.11 Å
   O (0.724, 0.171, 0.772): 2 Mg at 2.08–2.20 Å, 2 Bi at 2.12–2.18 Å
   O (0.270, 0.507, 0.264): 2 Ta at 1.98–2.16 Å, 2 Mg at 2.11–2.21 Å
   O (0.818, 0.880, 0.986): 1 Ta at 1.87 Å, 1 Mg at 2.02 Å, 2 Bi at 2.70–2.82 Å